Relaxed crystal structure (calculated, ±0.7 kcal/mol per atom)

Tl2Ba2Zn2Fe3O10
Space group Pm (No. 6), 19 atoms in the conventional cell
Cell: a = 3.948 Å, b = 3.993 Å, c = 16.999 Å, β = 91.79 °
Ba ×1; neighbours 9 O at 2.71–3.52 Å
Ba ×1; neighbours 9 O at 2.61–2.88 Å
Tl ×1; neighbours 4 O at 2.44–2.97 Å
Tl ×1; neighbours 4 O at 2.18–2.48 Å
Zn ×1; neighbours 5 O at 1.96–2.08 Å
Zn ×1; neighbours 5 O at 2.00–2.08 Å
Fe ×1; neighbours 5 O at 1.87–2.05 Å
Fe ×1; neighbours 5 O at 1.85–2.04 Å
Fe ×1; neighbours 5 O at 1.91–2.02 Å
O ×1; neighbours 3 Fe at 1.91–2.05 Å, 2 Ba at 2.88 Å
O ×1; neighbours 1 Fe at 1.87 Å, 1 Tl at 2.48 Å, 4 Ba at 2.79–2.85 Å
O ×1; neighbours 1 Zn at 1.96 Å, 2 Fe at 1.99 Å, 2 Ba at 2.75 Å
O ×1; neighbours 3 Tl at 2.26–2.44 Å, 1 Ba at 2.61 Å
O ×1; neighbours 2 Fe at 2.02 Å, 2 Zn at 2.08 Å
O ×1; neighbours 2 Fe at 2.02–2.04 Å, 2 Zn at 2.06 Å, 2 Ba at 3.51 Å
O ×1; neighbours 1 Fe at 1.85 Å, 4 Ba at 2.71–3.03 Å, 1 Tl at 2.97 Å
O ×1; neighbours 2 Fe at 2.03 Å, 2 Zn at 2.08 Å, 2 Ba at 3.26–3.52 Å
O ×1; neighbours 3 Tl at 2.18–2.44 Å, 1 Ba at 2.72 Å
O ×1; neighbours 3 Zn at 2.00–2.04 Å, 2 Fe at 2.02 Å
Volume 267.8 Å³ per formula unit, formation energy -741 kcal/mol

Relaxed crystal structures (±0.05 eV per atom)

K2LiAlF6
Space group Fm-3m (No. 225), 40 atoms in the conventional cell
Cell: a = 7.775 Å
K ×8 at 0.7500 0.2500 0.2500
Li ×4 at 0.5000 0.5000 0.5000
Al ×4 at 0.0000 0.0000 0.0000
F ×24 at 0.7328 0.0000 0.5000
Volume 117.5 Å³ per formula unit, formation energy −35.28 eV per formula unit

GaBi2N3
Space group C2/c (No. 15), 48 atoms in the conventional cell
Cell: a = 5.798 Å, b = 10.503 Å, c = 13.491 Å, β = 91.90 °
Ga ×8 at 0.7227 0.9739 0.6692
Bi ×8 at 0.2530 0.6542 0.9018
Bi ×8 at 0.2136 0.8365 0.6281
N ×4 at 0.5000 0.8820 0.7500
N ×8 at 0.1204 0.6379 0.6259
N ×8 at 0.2902 0.6438 0.0631
N ×4 at 0.0000 0.9277 0.7500
Volume 102.6 Å³ per formula unit, formation energy 2.92 eV per formula unit

CaSO4
Space group P6_222 (No. 180), 18 atoms in the conventional cell
Cell: a = 6.952 Å, c = 6.265 Å
Ca ×3 at 0.0000 0.5000 0.6667
S ×3 at 0.0000 0.5000 0.1667
O ×12 at 0.4472 0.3109 0.9746
Volume 87.4 Å³ per formula unit, formation energy −14.96 eV per formula unit

Mg6CdYO8
Space group P4mm (No. 99), 16 atoms in the conventional cell
Cell: a = 4.264 Å, c = 9.779 Å
Y ×1 at 0.5000 0.5000 0.0264
Mg ×1 at 0.5000 0.5000 0.4862
Mg ×1 at 0.0000 0.0000 0.4875
Mg ×2 at 0.0000 0.5000 0.7001
Mg ×2 at 0.0000 0.5000 0.2737
Cd ×1 at 0.0000 0.0000 0.9646
O ×1 at 0.5000 0.5000 0.7209
O ×1 at 0.5000 0.5000 0.2715
O ×1 at 0.0000 0.0000 0.7029
O ×1 at 0.0000 0.0000 0.2856
O ×2 at 0.0000 0.5000 0.0605
O ×2 at 0.0000 0.5000 0.4930
Volume 177.8 Å³ per formula unit, formation energy −44.63 eV per formula unit

Li6MnO6
Space group P-1 (No. 2), 13 atoms in the conventional cell
Cell: a = 4.821 Å, b = 5.222 Å, c = 5.577 Å, α = 66.58 °, β = 67.61 °, γ = 66.46 °
Li ×2 at 0.0220 0.7412 0.5177
Li ×2 at 0.5539 0.8567 0.3706
Li ×2 at 0.2645 0.4879 0.9154
Mn ×1 at 0.0000 0.0000 0.0000
O ×2 at 0.2251 0.8758 0.6799
O ×2 at 0.4095 0.8909 0.0768
O ×2 at 0.0185 0.3728 0.7836
Volume 113.9 Å³ per formula unit, formation energy −24.56 eV per formula unit

Na6Fe2B4PO16
Space group Fd-3 (No. 203), 232 atoms in the conventional cell, origin choice 2
Cell: a = 13.624 Å
Na ×48 at 0.3333 0.1250 0.1250
Fe ×16 at 0.5000 0.7500 0.7500
B ×32 at 0.0410 0.5410 0.2090
P ×8 at 0.8750 0.3750 0.3750
O ×32 at 0.8097 0.3097 0.4403
O ×96 at 0.9765 0.6164 0.2265
Volume 316.1 Å³ per formula unit, formation energy −62.15 eV per formula unit

Nd3Ti
Space group I4/mmm (No. 139), 8 atoms in the conventional cell
Cell: a = 4.852 Å, c = 9.618 Å
Nd ×4 at 0.0000 0.5000 0.2500
Nd ×2 at 0.5000 0.5000 0.0000
Ti ×2 at 0.5000 0.5000 0.5000
Volume 113.2 Å³ per formula unit, formation energy 0.84 eV per formula unit

Mg6NbZn
Space group Amm2 (No. 38), 16 atoms in the conventional cell
Cell: a = 4.839 Å, b = 6.196 Å, c = 10.776 Å
Mg ×4 at 0.0000 0.7407 0.0882
Mg ×2 at 0.0000 0.0000 0.3329
Mg ×4 at 0.5000 0.2569 0.4176
Mg ×2 at 0.5000 0.0000 0.1675
Nb ×2 at 0.5000 0.5000 0.1720
Zn ×2 at 0.0000 0.5000 0.3165
Volume 161.5 Å³ per formula unit, formation energy 1.10 eV per formula unit